# Crystal structures (computed, ±0.05 eV/atom)

Ba2SnN2
Space group Cmce (No. 64), 40 atoms in the conventional cell
Cell: a = 5.733 Å, b = 12.266 Å, c = 13.230 Å
Ba ×8 at 0.5000 0.9564 0.8579
Ba ×8 at 0.5000 0.6440 0.9476
Sn ×8 at 0.5000 0.7557 0.6836
N ×8 at 0.5000 0.9208 0.6429
N ×8 at 0.5000 0.6596 0.5551
Volume 116.3 Å³ per formula unit, formation energy -0.567 eV/atom

BaSnN2
Space group Cmce (No. 64), 32 atoms in the conventional cell
Cell: a = 6.137 Å, b = 12.752 Å, c = 7.853 Å
Ba ×8 at 0.0000 0.6792 0.5807
Sn ×8 at 0.0000 0.9370 0.6516
N ×8 at 0.0000 0.5986 0.8895
N ×8 at 0.7500 0.8501 0.7500
Volume 76.8 Å³ per formula unit, formation energy -0.353 eV/atom

Ba4SnN4
Space group P-1 (No. 2), 18 atoms in the conventional cell
Cell: a = 6.736 Å, b = 6.955 Å, c = 9.526 Å, α = 73.23 °, β = 80.81 °, γ = 67.29 °
Ba ×2 at 0.7736 0.5654 0.1550
Ba ×2 at 0.7405 0.2255 0.9548
Ba ×2 at 0.7151 0.5141 0.5583
Ba ×2 at 0.2116 0.9635 0.6216
Sn ×2 at 0.7276 0.8456 0.7586
N ×2 at 0.9763 0.6908 0.6124
N ×2 at 0.9221 0.8126 0.9241
N ×2 at 0.5249 0.6634 0.8189
N ×2 at 0.4461 0.8338 0.3553
Volume 196.8 Å³ per formula unit, formation energy -0.532 eV/atom

BaSr2N2
Space group Cmcm (No. 63), 20 atoms in the conventional cell
Cell: a = 4.690 Å, b = 6.621 Å, c = 14.912 Å
Ba ×4 at 0.0000 0.0805 0.7500
Sr ×8 at 0.0000 0.3022 0.4278
N ×8 at 0.0000 0.3302 0.8866
Volume 115.8 Å³ per formula unit, formation energy -0.471 eV/atom

Ba2SrN2
Space group Pmmn (No. 59), 10 atoms in the conventional cell, origin choice 2
Cell: a = 5.895 Å, b = 11.834 Å, c = 3.769 Å
Ba ×4 at 0.7500 0.9400 0.7398
Sr ×2 at 0.7500 0.2500 0.7338
N ×4 at 0.7500 0.4095 0.2275
Volume 131.5 Å³ per formula unit, formation energy -0.427 eV/atom

BaSr2N2
Space group P-3m1 (No. 164), 5 atoms in the conventional cell
Cell: a = 4.257 Å, c = 7.210 Å
Ba ×1 at 0.0000 0.0000 0.0000
Sr ×2 at 0.6667 0.3333 0.6498
N ×2 at 0.6667 0.3333 0.2556
Volume 113.2 Å³ per formula unit, formation energy -0.491 eV/atom
Same arrangement of atoms: Cu2TbS2, Cu2YS2, Y2CH2, Ca2PbN2

Ba3Ta3N5
Space group P-1 (No. 2), 22 atoms in the conventional cell
Cell: a = 5.900 Å, b = 8.419 Å, c = 9.289 Å, α = 111.01 °, β = 100.74 °, γ = 103.96 °
Ba ×2 at 0.7601 0.4420 0.6123
Ba ×2 at 0.6458 0.8228 0.9090
Ba ×2 at 0.7093 0.6977 0.2662
Ta ×2 at 0.8873 0.3066 0.9619
Ta ×2 at 0.6541 0.9997 0.6375
Ta ×2 at 0.0840 0.8791 0.6985
N ×2 at 0.9946 0.0922 0.8223
N ×2 at 0.7198 0.7585 0.5815
N ×2 at 0.7712 0.5113 0.9546
N ×2 at 0.2615 0.9256 0.5369
N ×2 at 0.1498 0.7740 0.8606
Volume 199.3 Å³ per formula unit, formation energy -0.887 eV/atom

Ba9Ta2N12
Space group P-1 (No. 2), 46 atoms in the conventional cell
Cell: a = 8.016 Å, b = 9.627 Å, c = 12.676 Å, α = 76.75 °, β = 85.64 °, γ = 88.30 °
Ba ×2 at 0.4691 0.6223 0.1264
Ba ×2 at 0.9839 0.9352 0.2678
Ba ×2 at 0.4527 0.9239 0.2638
Ba ×2 at 0.2715 0.7006 0.8480
Ba ×2 at 0.9760 0.7496 0.6253
Ba ×2 at 0.0080 0.3800 0.8917
Ba ×2 at 0.1692 0.5860 0.3790
Ba ×2 at 0.5110 0.6667 0.5846
Ba ×2 at 0.2545 0.0134 0.9995
Ta ×2 at 0.7365 0.7002 0.8789
Ta ×2 at 0.7271 0.6391 0.3395
N ×2 at 0.2057 0.5469 0.6937
N ×2 at 0.2640 0.4692 0.0028
N ×2 at 0.2089 0.9647 0.4435
N ×2 at 0.2693 0.9486 0.5277
N ×2 at 0.7227 0.6270 0.7465
N ×2 at 0.7490 0.7944 0.2089
N ×2 at 0.3248 0.9278 0.6135
N ×2 at 0.1447 0.3168 0.5459
N ×2 at 0.5458 0.8266 0.9112
N ×2 at 0.7895 0.1945 0.8226
N ×2 at 0.5091 0.3640 0.6163
N ×2 at 0.0514 0.1995 0.1234
Volume 474.6 Å³ per formula unit, formation energy -0.841 eV/atom